Relaxed crystal structures (computed, ±0.7 kcal/mol per atom)

Sr3ScB3O9
Space group R-3 (No. 148), 96 atoms in the conventional cell
Cell: a = 12.060 Å, c = 9.153 Å
Sr ×18; neighbours 9 O at 2.50–2.81 Å
Sc ×3; neighbours 6 O at 2.13 Å
Sc ×3; neighbours 6 O at 2.07 Å
B ×18; neighbours 3 O at 1.36–1.39 Å
O ×18; neighbours 1 B at 1.39 Å, 1 Sc at 2.13 Å, 2 Sr at 2.52–2.74 Å
O ×18; neighbours 1 B at 1.36 Å, 4 Sr at 2.50–2.81 Å
O ×18; neighbours 1 B at 1.38 Å, 1 Sc at 2.07 Å, 3 Sr at 2.69–2.75 Å
Volume 192.1 Å³ per formula unit, formation energy -1219 kcal/mol

---

Sr6YScB6O18
Space group R-3 (No. 148), 96 atoms in the conventional cell
Cell: a = 12.191 Å, c = 9.227 Å
Sr ×18; neighbours 9 O at 2.51–2.93 Å
Y ×3; neighbours 6 O at 2.27 Å
Sc ×3; neighbours 6 O at 2.08 Å
B ×18; neighbours 3 O at 1.36–1.39 Å
O ×18; neighbours 1 B at 1.38 Å, 1 Sc at 2.08 Å, 3 Sr at 2.69–2.77 Å
O ×18; neighbours 1 B at 1.39 Å, 1 Y at 2.27 Å, 2 Sr at 2.51–2.67 Å
O ×18; neighbours 1 B at 1.36 Å, 4 Sr at 2.52–2.93 Å
Volume 395.9 Å³ per formula unit, formation energy -2443 kcal/mol

---

TmScB2O6
Space group R-3 (No. 148), 30 atoms in the conventional cell
Cell: a = 4.836 Å, c = 15.777 Å
Tm ×3; neighbours 6 O at 2.26 Å
Sc ×3; neighbours 6 O at 2.11 Å
B ×6; neighbours 3 O at 1.38 Å
O ×18; neighbours 1 B at 1.38 Å, 1 Sc at 2.11 Å, 1 Tm at 2.26 Å
Volume 106.5 Å³ per formula unit, formation energy -793 kcal/mol

---

YScB2O6
Space group R-3 (No. 148), 30 atoms in the conventional cell
Cell: a = 4.854 Å, c = 15.867 Å
Y ×3; neighbours 6 O at 2.28 Å
Sc ×3; neighbours 6 O at 2.11 Å
B ×6; neighbours 3 O at 1.38 Å
O ×18; neighbours 1 B at 1.38 Å, 1 Sc at 2.11 Å, 1 Y at 2.28 Å
Volume 107.9 Å³ per formula unit, formation energy -795 kcal/mol

---

B2Se3O10
Space group P2_1/c (No. 14), 60 atoms in the conventional cell
Cell: a = 4.329 Å, b = 7.918 Å, c = 22.060 Å, β = 94.64 °
B ×4; neighbours 4 O at 1.45–1.48 Å
B ×4; neighbours 4 O at 1.46 Å
Se ×4; neighbours 4 O at 1.59–1.70 Å
Se ×4; neighbours 3 O at 1.70–1.72 Å
Se ×4; neighbours 3 O at 1.70 Å
O ×4; neighbours 1 Se at 1.59 Å
O ×4; neighbours 1 Se at 1.60 Å
O ×4; neighbours 1 B at 1.48 Å, 1 Se at 1.70 Å
O ×4; neighbours 1 B at 1.48 Å, 1 Se at 1.69 Å
O ×4; neighbours 1 B at 1.47 Å, 1 Se at 1.70 Å
O ×4; neighbours 1 B at 1.46 Å, 1 Se at 1.70 Å
O ×4; neighbours 1 B at 1.45 Å, 1 Se at 1.72 Å
O ×4; neighbours 1 B at 1.46 Å, 1 Se at 1.70 Å
O ×4; neighbours 1 B at 1.47 Å, 1 Se at 1.70 Å
O ×4; neighbours 1 B at 1.47 Å, 1 Se at 1.71 Å
Volume 188.4 Å³ per formula unit, formation energy -481 kcal/mol

---

B2Se2O7
Space group P2_12_12_1 (No. 19), 44 atoms in the conventional cell
Cell: a = 7.432 Å, b = 7.851 Å, c = 8.977 Å
B ×4; neighbours 4 O at 1.41–1.49 Å
B ×4; neighbours 4 O at 1.40–1.50 Å
Se ×4; neighbours 3 O at 1.69–1.71 Å
Se ×4; neighbours 3 O at 1.70 Å
O ×4; neighbours 1 B at 1.50 Å, 1 Se at 1.70 Å
O ×4; neighbours 1 B at 1.49 Å, 1 Se at 1.70 Å
O ×4; neighbours 1 B at 1.50 Å, 1 Se at 1.69 Å
O ×4; neighbours 1 B at 1.49 Å, 1 Se at 1.71 Å
O ×4; neighbours 2 B at 1.40 Å
O ×4; neighbours 1 B at 1.49 Å, 1 Se at 1.70 Å
O ×4; neighbours 1 B at 1.49 Å, 1 Se at 1.71 Å
Volume 130.9 Å³ per formula unit, formation energy -424 kcal/mol

---

Zn4B6SeO12
Space group I-43m (No. 217), 46 atoms in the conventional cell
Cell: a = 7.657 Å
Zn ×8; neighbours 3 O at 1.95 Å, 1 Se at 2.36 Å
B ×12; neighbours 4 O at 1.47 Å
Se ×2; neighbours 4 Zn at 2.36 Å
O ×24; neighbours 2 B at 1.47 Å, 1 Zn at 1.95 Å
Volume 224.5 Å³ per formula unit, formation energy -1273 kcal/mol

---

BSiO3
Space group Cm (No. 8), 10 atoms in the conventional cell
Cell: a = 4.881 Å, b = 4.658 Å, c = 4.202 Å, β = 101.07 °
Si ×2; neighbours 5 O at 1.60–1.82 Å, 1 B at 2.32 Å
B ×2; neighbours 3 O at 1.42–1.53 Å, 1 Si at 2.32 Å
O ×4; neighbours 1 B at 1.53 Å, 2 Si at 1.72–1.82 Å
O ×2; neighbours 1 B at 1.42 Å, 1 Si at 1.60 Å
Volume 46.9 Å³ per formula unit, formation energy -222 kcal/mol